## Polymorphs of KLiMg6 (computed, machine-learned potential, ±5 kJ/mol)

a) Amm2, 209.8 Å³ per formula unit, energy above the lowest 2.9 kJ/mol; a = 5.284 Å, b = 6.403 Å, c = 12.401 Å
   K (0.000, 0.000, 0.184): 2 Li at 3.22 Å, 10 Mg at 3.36–3.56 Å
   Li (0.000, 0.500, 0.159): 2 K at 3.22 Å, 8 Mg at 3.26–3.31 Å
   Mg (0.000, 0.255, 0.426): 8 Mg at 3.14–3.36 Å, 1 Li at 3.31 Å, 2 K at 3.42–3.56 Å
   Mg (0.500, 0.743, 0.069): 7 Mg at 3.11–3.52 Å, 2 Li at 3.26 Å, 2 K at 3.43 Å
   Mg (0.500, 0.000, 0.351): 8 Mg at 3.12–3.24 Å, 2 K at 3.36 Å
   Mg (0.500, 0.500, 0.317): 10 Mg at 3.23–3.52 Å, 2 Li at 3.29 Å
b) Amm2, 209.8 Å³ per formula unit, energy above the lowest 0.0 kJ/mol; a = 5.213 Å, b = 6.661 Å, c = 12.083 Å
   K (0.000, 0.500, 0.313): 2 Li at 3.29 Å, 10 Mg at 3.35–3.54 Å
   Li (0.500, 0.500, 0.148): 8 Mg at 3.04–3.35 Å, 2 K at 3.29 Å
   Mg (0.000, 0.241, 0.074): 7 Mg at 3.12–3.44 Å, 2 Li at 3.25 Å, 2 K at 3.36–3.54 Å
   Mg (0.000, 0.000, 0.344): 8 Mg at 3.24–3.28 Å, 2 K at 3.35 Å
   Mg (0.500, 0.762, 0.434): 1 Li at 3.04 Å, 8 Mg at 3.12–3.49 Å, 2 K at 3.46 Å
   Mg (0.500, 0.000, 0.179): 10 Mg at 3.28–3.46 Å, 2 Li at 3.35 Å

## Polymorphs of KLiP2O6 (±6 kJ/mol)

A) C2/c, 137.4 Å³ per formula unit, energy above the lowest 0.0 kJ/mol; a = 13.607 Å, b = 13.725 Å, c = 11.768 Å, β = 90.4 °
   K: 8 to 9 O at 2.68–3.37 Å
   Li: 4 O at 1.88–1.98 Å
   P: 4 O at 1.48–1.61 Å
   O: 1 to 2 P at 1.48–1.61 Å, 0 to 2 K at 2.68–3.37 Å, 0 to 1 Li at 1.88–1.98 Å

B) P2_1/c, 135.7 Å³ per formula unit, energy above the lowest 9.1 kJ/mol; a = 13.625 Å, b = 5.482 Å, c = 15.324 Å, β = 108.4 °
   K: 9 to 11 O at 2.64–3.52 Å
   Li: 4 O at 1.88–2.04 Å
   P: 4 O at 1.48–1.62 Å
   O: 1 to 2 P at 1.48–1.62 Å, 0 to 1 Li at 1.88–2.04 Å, 1 to 2 K at 2.64–3.52 Å

## Polymorphs of KLiS (±0.5 kcal/mol)

a) P6_3/mmc, 66.4 Å³ per formula unit, relative energy 3.6 kcal/mol; a = 4.165 Å, c = 8.847 Å
   K (0.000, 0.000, 0.500): 6 S at 3.27 Å
   Li (0.667, 0.333, 0.250): 3 S at 2.40 Å
   S (0.333, 0.667, 0.250): 3 Li at 2.40 Å, 6 K at 3.27 Å

b) P4/nmm, 62.9 Å³ per formula unit, relative energy 0.0 kcal/mol; a = 4.276 Å, c = 6.883 Å; origin choice 2
   K (0.250, 0.250, 0.659): 6 S at 3.20–3.65 Å
   Li (0.250, 0.750, 0.000): 4 S at 2.51 Å
   S (0.250, 0.250, 0.190): 4 Li at 2.51 Å, 6 K at 3.20–3.65 Å